## Crystal structures (computed, machine-learned potential, ±3 kJ/mol per atom)

### La2P4O13
Space group C222_1 (No. 20), 76 atoms in the conventional cell
Cell: a = 7.311 Å, b = 17.894 Å, c = 8.840 Å
La ×8 at 0.7518 0.6459 0.6400; neighbours 7 O at 2.36–2.63 Å
P ×8 at 0.7949 0.5649 0.2646; neighbours 4 O at 1.48–1.59 Å
P ×8 at 0.2582 0.6573 0.4995; neighbours 4 O at 1.49–1.61 Å
O ×8 at 0.7843 0.5171 0.7125; neighbours 1 P at 1.48 Å, 1 La at 2.40 Å
O ×4 at 0.0000 0.5927 0.2500; neighbours 2 P at 1.59 Å
O ×8 at 0.2808 0.5830 0.3990; neighbours 2 P at 1.58–1.61 Å
O ×8 at 0.7088 0.6130 0.3816; neighbours 1 P at 1.49 Å, 1 La at 2.38 Å
O ×8 at 0.0847 0.6495 0.5945; neighbours 1 P at 1.53 Å, 2 La at 2.47–2.63 Å
O ×8 at 0.5831 0.6542 0.8889; neighbours 1 P at 1.52 Å, 2 La at 2.47–2.53 Å
O ×8 at 0.2584 0.7232 0.3959; neighbours 1 P at 1.49 Å, 1 La at 2.36 Å
Volume 289.1 Å³ per formula unit, formation energy -5500 kJ/mol

### LaPO4
Space group P6_222 (No. 180), 18 atoms in the conventional cell
Cell: a = 7.207 Å, c = 6.430 Å
La ×3 at 0.0000 0.5000 0.6667; neighbours 8 O at 2.46–2.58 Å
P ×3 at 0.0000 0.5000 0.1667; neighbours 4 O at 1.53 Å
O ×12 at 0.4477 0.3116 0.9794; neighbours 1 P at 1.53 Å, 2 La at 2.46–2.58 Å
Volume 96.4 Å³ per formula unit, formation energy -1948 kJ/mol

### LaP5O14
Space group Pmna (No. 53), 80 atoms in the conventional cell
Cell: a = 13.149 Å, b = 8.798 Å, c = 9.094 Å
La ×4 at 0.0000 0.2223 0.3100; neighbours 8 O at 2.45–2.54 Å
P ×4 at 0.7923 0.0000 0.5000; neighbours 4 O at 1.47–1.61 Å
P ×4 at 0.5000 0.8117 0.2478; neighbours 4 O at 1.47–1.62 Å
P ×4 at 0.8233 0.5000 0.5000; neighbours 4 O at 1.47–1.61 Å
P ×8 at 0.6633 0.7348 0.4487; neighbours 4 O at 1.46–1.56 Å
O ×8 at 0.6127 0.7235 0.5911; neighbours 1 P at 1.46 Å, 1 La at 2.53 Å
O ×8 at 0.8458 0.0868 0.3855; neighbours 1 P at 1.47 Å, 1 La at 2.45 Å
O ×8 at 0.7452 0.6121 0.4167; neighbours 2 P at 1.55–1.61 Å
O ×4 at 0.5000 0.9640 0.3158; neighbours 1 P at 1.48 Å, 1 La at 2.54 Å
O ×8 at 0.7146 0.8905 0.4141; neighbours 2 P at 1.56–1.61 Å
O ×8 at 0.8777 0.4187 0.3828; neighbours 1 P at 1.47 Å, 1 La at 2.45 Å
O ×4 at 0.5000 0.7899 0.0876; neighbours 1 P at 1.47 Å, 1 La at 2.53 Å
O ×8 at 0.5934 0.7124 0.3118; neighbours 2 P at 1.56–1.62 Å
Volume 263.0 Å³ per formula unit, formation energy -5156 kJ/mol

### La2P4O13
Space group C2/c (No. 15), 76 atoms in the conventional cell
Cell: a = 12.073 Å, b = 6.985 Å, c = 13.326 Å, β = 105.64 °
La ×8 at 0.3137 0.9954 0.9499; neighbours 8 O at 2.35–2.67 Å
P ×8 at 0.5068 0.3452 0.8615; neighbours 4 O at 1.48–1.59 Å
P ×8 at 0.7655 0.9873 0.8402; neighbours 4 O at 1.49–1.60 Å
O ×8 at 0.4991 0.1782 0.9317; neighbours 1 P at 1.51 Å, 2 La at 2.64–2.67 Å
O ×8 at 0.1067 0.9745 0.8954; neighbours 1 P at 1.48 Å, 1 La at 2.41 Å
O ×8 at 0.1017 0.9775 0.6582; neighbours 2 P at 1.57–1.60 Å
O ×8 at 0.7407 0.8193 0.9032; neighbours 1 P at 1.52 Å, 2 La at 2.45–2.58 Å
O ×8 at 0.7540 0.1653 0.9021; neighbours 1 P at 1.52 Å, 2 La at 2.45–2.59 Å
O ×8 at 0.6976 0.9916 0.7289; neighbours 1 P at 1.49 Å, 1 La at 2.35 Å
O ×4 at 0.5000 0.2554 0.7500; neighbours 2 P at 1.59 Å
Volume 270.5 Å³ per formula unit, formation energy -5523 kJ/mol

### La3TaP2S4O24
Space group P1 (No. 1), 102 atoms in the conventional cell
Cell: a = 8.902 Å, b = 8.931 Å, c = 23.451 Å, α = 89.26 °, β = 89.66 °, γ = 60.55 °
La: neighbours 6 to 9 O at 2.26–3.25 Å
Ta: neighbours 6 O at 1.86–2.07 Å
P: neighbours 4 O at 1.49–1.62 Å
S: neighbours 4 O at 1.44–1.51 Å
O: neighbours 0 to 1 S at 1.44–1.51 Å, 0 to 2 La at 2.26–3.25 Å, 0 to 1 P at 1.49–1.62 Å, 0 to 1 Ta at 1.86–2.07 Å
Volume 541.2 Å³ per formula unit, formation energy -8233 kJ/mol

### LaTiPS2O12
Space group Cc (No. 9), 204 atoms in the conventional cell
Cell: a = 15.194 Å, b = 8.781 Å, c = 22.566 Å, β = 90.57 °
La ×4 at 0.0003 0.0074 0.6263; neighbours 6 O at 2.26–2.44 Å
La ×4 at 0.1663 0.4998 0.2928; neighbours 6 O at 2.24–2.44 Å
La ×4 at 0.8295 0.4989 0.9601; neighbours 6 O at 2.26–2.45 Å
Ti ×4 at 0.9995 0.9965 0.3503; neighbours 6 O at 1.85–2.01 Å
Ti ×4 at 0.1660 0.4948 0.0167; neighbours 6 O at 1.87–2.01 Å
Ti ×4 at 0.8335 0.5216 0.6837; neighbours 6 O at 1.81–2.09 Å
P ×4 at 0.8829 0.8280 0.7502; neighbours 4 O at 1.49–1.58 Å
P ×4 at 0.1346 0.7651 0.4159; neighbours 4 O at 1.50–1.56 Å
P ×4 at 0.7132 0.3126 0.0824; neighbours 4 O at 1.49–1.58 Å
S ×4 at 0.9645 0.2752 0.7507; neighbours 4 O at 1.45–1.49 Å
S ×4 at 0.6523 0.4202 0.7527; neighbours 4 O at 1.44–1.49 Å
S ×4 at 0.0477 0.3122 0.4187; neighbours 4 O at 1.44–1.49 Å
S ×4 at 0.3171 0.4145 0.4184; neighbours 4 O at 1.45–1.49 Å
S ×4 at 0.8002 0.7617 0.0854; neighbours 4 O at 1.45–1.49 Å
S ×4 at 0.9865 0.4111 0.0850; neighbours 4 O at 1.44–1.49 Å
O ×4 at 0.0090 0.2009 0.7021; neighbours 1 S at 1.45 Å, 1 La at 2.41 Å
O ×4 at 0.4089 0.4140 0.6961; neighbours 1 P at 1.49 Å, 1 La at 2.26 Å
O ×4 at 0.0955 0.8999 0.7016; neighbours 1 S at 1.44 Å, 1 La at 2.41 Å
O ×4 at 0.9435 0.8376 0.2980; neighbours 1 S at 1.49 Å, 1 Ti at 2.01 Å
O ×4 at 0.6075 0.4918 0.3002; neighbours 1 S at 1.49 Å, 1 Ti at 2.00 Å
O ×4 at 0.9513 0.1507 0.3010; neighbours 1 P at 1.55 Å, 1 Ti at 1.89 Å
O ×4 at 0.1673 0.6794 0.3633; neighbours 1 P at 1.50 Å, 1 La at 2.24 Å
O ×4 at 0.0663 0.4023 0.3669; neighbours 1 S at 1.44 Å, 1 La at 2.43 Å
O ×4 at 0.2579 0.3830 0.3693; neighbours 1 S at 1.45 Å, 1 La at 2.43 Å
O ×4 at 0.1126 0.3479 0.9672; neighbours 1 P at 1.56 Å, 1 Ti at 1.89 Å
O ×4 at 0.2729 0.4935 0.9647; neighbours 1 S at 1.49 Å, 1 Ti at 2.01 Å
O ×4 at 0.1146 0.6625 0.9665; neighbours 1 S at 1.49 Å, 1 Ti at 2.01 Å
O ×4 at 0.8432 0.6907 0.0354; neighbours 1 S at 1.45 Å, 1 La at 2.40 Å
O ×4 at 0.7388 0.4098 0.0311; neighbours 1 P at 1.49 Å, 1 La at 2.26 Å
O ×4 at 0.9294 0.3928 0.0341; neighbours 1 S at 1.44 Å, 1 La at 2.43 Å
O ×4 at 0.7770 0.3501 0.6313; neighbours 1 S at 1.47 Å, 1 Ti at 2.09 Å
O ×4 at 0.9418 0.5037 0.6332; neighbours 1 S at 1.49 Å, 1 Ti at 2.02 Å
O ×4 at 0.7818 0.6626 0.6348; neighbours 1 P at 1.58 Å, 1 Ti at 1.83 Å
O ×4 at 0.3564 0.6190 0.6094; neighbours 1 S at 1.45 Å, 1 La at 2.42 Å
O ×4 at 0.0173 0.7358 0.6063; neighbours 1 S at 1.45 Å, 1 La at 2.44 Å
O ×4 at 0.1226 0.1530 0.6046; neighbours 1 P at 1.50 Å, 1 La at 2.31 Å
O ×4 at 0.0463 0.8455 0.3986; neighbours 1 P at 1.56 Å, 1 Ti at 1.85 Å
O ×4 at 0.0543 0.1472 0.4041; neighbours 1 S at 1.49 Å, 1 Ti at 1.97 Å
O ×4 at 0.3920 0.5097 0.3984; neighbours 1 S at 1.49 Å, 1 Ti at 1.97 Å
O ×4 at 0.0198 0.6038 0.2747; neighbours 1 S at 1.46 Å, 1 La at 2.44 Å
O ×4 at 0.1808 0.2263 0.2757; neighbours 1 S at 1.45 Å, 1 La at 2.44 Å
O ×4 at 0.2917 0.6330 0.2699; neighbours 1 P at 1.50 Å, 1 La at 2.30 Å
O ×4 at 0.2152 0.3306 0.0652; neighbours 1 S at 1.49 Å, 1 Ti at 1.95 Å
O ×4 at 0.2201 0.6420 0.0650; neighbours 1 P at 1.55 Å, 1 Ti at 1.87 Å
O ×4 at 0.0639 0.5068 0.0694; neighbours 1 S at 1.49 Å, 1 Ti at 1.97 Å
O ×4 at 0.6999 0.6173 0.9366; neighbours 1 P at 1.50 Å, 1 La at 2.29 Å
O ×4 at 0.8506 0.2269 0.9432; neighbours 1 S at 1.45 Å, 1 La at 2.44 Å
O ×4 at 0.9603 0.6547 0.9408; neighbours 1 S at 1.45 Å, 1 La at 2.45 Å
O ×4 at 0.8792 0.3385 0.7307; neighbours 1 S at 1.48 Å, 1 Ti at 2.04 Å
O ×4 at 0.8862 0.6527 0.7347; neighbours 1 P at 1.58 Å, 1 Ti at 1.81 Å
O ×4 at 0.7301 0.5127 0.7367; neighbours 1 S at 1.48 Å, 1 Ti at 1.99 Å
Volume 250.9 Å³ per formula unit, formation energy -3981 kJ/mol

### LaZrPS2O12
Space group Cc (No. 9), 204 atoms in the conventional cell
Cell: a = 15.945 Å, b = 9.198 Å, c = 22.959 Å, β = 90.16 °
La ×4 at 0.5010 0.5015 0.6295; neighbours 6 O at 2.27–2.42 Å
La ×4 at 0.6686 0.0078 0.2958; neighbours 6 O at 2.24–2.45 Å
La ×4 at 0.8278 0.5037 0.9630; neighbours 6 O at 2.26–2.45 Å
Zr ×4 at 0.9995 0.9983 0.3542; neighbours 6 O at 2.01–2.13 Å
Zr ×4 at 0.6657 0.9988 0.0209; neighbours 6 O at 2.01–2.13 Å
Zr ×4 at 0.8312 0.5151 0.6878; neighbours 6 O at 1.97–2.19 Å
P ×4 at 0.8763 0.8336 0.7501; neighbours 4 O at 1.50–1.56 Å
P ×4 at 0.6427 0.2715 0.4166; neighbours 4 O at 1.51–1.55 Å
P ×4 at 0.7057 0.3291 0.0830; neighbours 4 O at 1.50–1.56 Å
S ×4 at 0.9755 0.2779 0.7498; neighbours 4 O at 1.45–1.49 Å
S ×4 at 0.6501 0.3974 0.7519; neighbours 4 O at 1.44–1.49 Å
S ×4 at 0.5402 0.8261 0.4175; neighbours 4 O at 1.44–1.49 Å
S ×4 at 0.8152 0.8950 0.4175; neighbours 4 O at 1.45–1.48 Å
S ×4 at 0.8101 0.7717 0.0854; neighbours 4 O at 1.45–1.48 Å
S ×4 at 0.9831 0.3983 0.0832; neighbours 4 O at 1.44–1.49 Å
O ×4 at 0.5061 0.6956 0.7004; neighbours 1 S at 1.45 Å, 1 La at 2.42 Å
O ×4 at 0.9142 0.9001 0.6966; neighbours 1 P at 1.50 Å, 1 La at 2.27 Å
O ×4 at 0.6023 0.4092 0.6985; neighbours 1 S at 1.44 Å, 1 La at 2.41 Å
O ×4 at 0.9620 0.8209 0.3002; neighbours 1 S at 1.49 Å, 1 Zr at 2.13 Å
O ×4 at 0.6061 0.5289 0.3006; neighbours 1 S at 1.49 Å, 1 Zr at 2.12 Å
O ×4 at 0.9334 0.1364 0.3034; neighbours 1 P at 1.55 Å, 1 Zr at 2.02 Å
O ×4 at 0.6620 0.1837 0.3629; neighbours 1 P at 1.51 Å, 1 La at 2.24 Å
O ×4 at 0.5729 0.8956 0.3660; neighbours 1 S at 1.44 Å, 1 La at 2.45 Å
O ×4 at 0.7625 0.8963 0.3661; neighbours 1 S at 1.45 Å, 1 La at 2.43 Å
O ×4 at 0.6291 0.8326 0.9690; neighbours 1 P at 1.55 Å, 1 Zr at 2.02 Å
O ×4 at 0.7719 0.0337 0.9669; neighbours 1 S at 1.48 Å, 1 Zr at 2.13 Å
O ×4 at 0.5953 0.1447 0.9685; neighbours 1 S at 1.49 Å, 1 Zr at 2.12 Å
O ×4 at 0.8372 0.6983 0.0329; neighbours 1 S at 1.45 Å, 1 La at 2.41 Å
O ×4 at 0.7447 0.4058 0.0320; neighbours 1 P at 1.50 Å, 1 La at 2.26 Å
O ×4 at 0.9348 0.4152 0.0305; neighbours 1 S at 1.44 Å, 1 La at 2.44 Å
O ×4 at 0.7932 0.3332 0.6325; neighbours 1 S at 1.47 Å, 1 Zr at 2.19 Å
O ×4 at 0.9386 0.5362 0.6335; neighbours 1 S at 1.48 Å, 1 Zr at 2.13 Å
O ×4 at 0.7617 0.6432 0.6380; neighbours 1 P at 1.56 Å, 1 Zr at 1.98 Å
O ×4 at 0.8732 0.1235 0.6035; neighbours 1 S at 1.45 Å, 1 La at 2.40 Å
O ×4 at 0.5016 0.2537 0.5944; neighbours 1 S at 1.45 Å, 1 La at 2.42 Å
O ×4 at 0.6175 0.6197 0.5945; neighbours 1 P at 1.51 Å, 1 La at 2.30 Å
O ×4 at 0.5606 0.3574 0.4062; neighbours 1 P at 1.55 Å, 1 Zr at 2.01 Å
O ×4 at 0.5409 0.6656 0.4094; neighbours 1 S at 1.49 Å, 1 Zr at 2.10 Å
O ×4 at 0.8926 0.9802 0.4072; neighbours 1 S at 1.48 Å, 1 Zr at 2.10 Å
O ×4 at 0.5351 0.1086 0.2652; neighbours 1 S at 1.45 Å, 1 La at 2.42 Å
O ×4 at 0.6655 0.7536 0.2664; neighbours 1 S at 1.45 Å, 1 La at 2.43 Å
O ×4 at 0.7884 0.1113 0.2610; neighbours 1 P at 1.51 Å, 1 La at 2.28 Å
O ×4 at 0.7303 0.8501 0.0739; neighbours 1 S at 1.48 Å, 1 Zr at 2.10 Å
O ×4 at 0.7054 0.1635 0.0715; neighbours 1 P at 1.55 Å, 1 Zr at 2.01 Å
O ×4 at 0.5634 0.9792 0.0778; neighbours 1 S at 1.49 Å, 1 Zr at 2.10 Å
O ×4 at 0.7130 0.6230 0.9297; neighbours 1 P at 1.51 Å, 1 La at 2.27 Å
O ×4 at 0.8385 0.2529 0.9325; neighbours 1 S at 1.45 Å, 1 La at 2.42 Å
O ×4 at 0.9552 0.6269 0.9297; neighbours 1 S at 1.45 Å, 1 La at 2.45 Å
O ×4 at 0.8938 0.3451 0.7359; neighbours 1 S at 1.48 Å, 1 Zr at 2.16 Å
O ×4 at 0.8730 0.6654 0.7418; neighbours 1 P at 1.56 Å, 1 Zr at 1.97 Å
O ×4 at 0.7314 0.4734 0.7452; neighbours 1 S at 1.48 Å, 1 Zr at 2.10 Å
Volume 280.6 Å³ per formula unit, formation energy -4183 kJ/mol

### LaTa3P6O24
Space group P3 (No. 143), 102 atoms in the conventional cell
Cell: a = 8.713 Å, c = 22.761 Å
La ×1 at 0.6667 0.3333 0.3666; neighbours 6 O at 2.35 Å
La ×1 at 0.3333 0.6667 0.7036; neighbours 6 O at 2.35 Å
La ×1 at 0.3333 0.6667 0.1987; neighbours 6 O at 2.30–2.40 Å
Ta ×1 at 0.6667 0.3333 0.8625; neighbours 6 O at 1.93–1.97 Å
Ta ×1 at 0.6667 0.3333 0.6439; neighbours 6 O at 1.93–2.01 Å
Ta ×1 at 0.6667 0.3333 0.1454; neighbours 6 O at 1.93–2.04 Å
Ta ×1 at 0.3333 0.6667 0.9749; neighbours 6 O at 1.94–2.00 Å
Ta ×1 at 0.3333 0.6667 0.4804; neighbours 6 O at 1.92–2.01 Å
Ta ×1 at 0.0000 0.0000 0.0189; neighbours 6 O at 1.91–2.01 Å
Ta ×1 at 0.0000 0.0000 0.5290; neighbours 6 O at 1.92–1.97 Å
Ta ×1 at 0.0000 0.0000 0.3136; neighbours 6 O at 1.92–2.03 Å
Ta ×1 at 0.0000 0.0000 0.8062; neighbours 6 O at 1.92–2.01 Å
P ×3 at 0.9265 0.2935 0.2484; neighbours 4 O at 1.49–1.59 Å
P ×3 at 0.9141 0.6085 0.7538; neighbours 4 O at 1.48–1.55 Å
P ×3 at 0.6237 0.6683 0.5862; neighbours 4 O at 1.49–1.57 Å
P ×3 at 0.6160 0.9583 0.0765; neighbours 4 O at 1.47–1.58 Å
P ×3 at 0.2803 0.9898 0.9129; neighbours 4 O at 1.51–1.54 Å
P ×3 at 0.2433 0.2799 0.4208; neighbours 4 O at 1.48–1.55 Å
O ×3 at 0.8828 0.3842 0.2953; neighbours 1 P at 1.49 Å, 1 La at 2.35 Å
O ×3 at 0.8042 0.5292 0.8098; neighbours 1 P at 1.54 Å, 1 Ta at 1.93 Å
O ×3 at 0.4621 0.2592 0.6992; neighbours 1 P at 1.53 Å, 1 Ta at 2.01 Å
O ×3 at 0.4584 0.1968 0.1928; neighbours 1 P at 1.59 Å, 1 Ta at 1.93 Å
O ×3 at 0.5687 0.7331 0.6380; neighbours 1 P at 1.49 Å, 1 La at 2.36 Å
O ×3 at 0.5512 0.8312 0.1252; neighbours 1 P at 1.47 Å, 1 La at 2.40 Å
O ×3 at 0.1274 0.6254 0.0202; neighbours 1 P at 1.58 Å, 1 Ta at 1.94 Å
O ×3 at 0.1354 0.4910 0.5319; neighbours 1 P at 1.54 Å, 1 Ta at 2.01 Å
O ×3 at 0.1931 0.0226 0.9650; neighbours 1 P at 1.51 Å, 1 Ta at 2.01 Å
O ×3 at 0.1439 0.1964 0.4783; neighbours 1 P at 1.54 Å, 1 Ta at 1.92 Å
O ×3 at 0.7907 0.9040 0.3694; neighbours 1 P at 1.53 Å, 1 Ta at 2.03 Å
O ×3 at 0.8032 0.8247 0.8576; neighbours 1 P at 1.53 Å, 1 Ta at 2.01 Å
O ×3 at 0.7481 0.1452 0.4147; neighbours 1 P at 1.48 Å, 1 La at 2.36 Å
O ×3 at 0.6676 0.5255 0.9087; neighbours 1 P at 1.54 Å, 1 Ta at 1.97 Å
O ×3 at 0.6077 0.4840 0.5988; neighbours 1 P at 1.57 Å, 1 Ta at 1.93 Å
O ×3 at 0.6241 0.1342 0.0887; neighbours 1 P at 1.52 Å, 1 Ta at 2.04 Å
O ×3 at 0.4233 0.4895 0.7539; neighbours 1 P at 1.48 Å, 1 La at 2.35 Å
O ×3 at 0.2765 0.8849 0.2294; neighbours 1 P at 1.49 Å, 1 La at 2.30 Å
O ×3 at 0.2845 0.8184 0.9208; neighbours 1 P at 1.52 Å, 1 Ta at 2.00 Å
O ×3 at 0.3048 0.4784 0.4294; neighbours 1 P at 1.55 Å, 1 Ta at 1.92 Å
O ×3 at 0.0030 0.8095 0.0590; neighbours 1 P at 1.57 Å, 1 Ta at 1.91 Å
O ×3 at 0.9723 0.1781 0.5735; neighbours 1 P at 1.54 Å, 1 Ta at 1.97 Å
O ×3 at 0.8882 0.1056 0.2694; neighbours 1 P at 1.57 Å, 1 Ta at 1.92 Å
O ×3 at 0.9756 0.8085 0.7579; neighbours 1 P at 1.55 Å, 1 Ta at 1.92 Å
Volume 498.8 Å³ per formula unit, formation energy -9260 kJ/mol